## Relaxed crystal structures (calculated, ±5 kJ/mol per atom)

Ga3Te3I
Space group Pnma (No. 62), 28 atoms in the conventional cell
Cell: a = 11.117 Å, b = 4.076 Å, c = 19.380 Å
Ga ×4 at 0.3426 0.7500 0.8673; neighbours 1 I at 2.54 Å, 3 Te at 2.63–2.64 Å
Ga ×4 at 0.1741 0.2500 0.0071; neighbours 1 Ga at 2.44 Å, 3 Te at 2.65–2.68 Å
Ga ×4 at 0.0588 0.2500 0.8998; neighbours 1 Ga at 2.44 Å, 3 Te at 2.66 Å
Te ×4 at 0.2349 0.2500 0.8065; neighbours 3 Ga at 2.64–2.66 Å
Te ×4 at 0.9157 0.7500 0.8664; neighbours 3 Ga at 2.65–2.66 Å
Te ×4 at 0.3305 0.7500 0.0026; neighbours 3 Ga at 2.63–2.68 Å
I ×4 at 0.5608 0.7500 0.8290; neighbours 1 Ga at 2.54 Å
Volume 219.5 Å³ per formula unit, formation energy -331 kJ/mol

YGaI
Space group P-3m1 (No. 164), 6 atoms in the conventional cell
Cell: a = 4.151 Å, c = 11.340 Å
Y ×2 at 0.0000 0.0000 0.8225; neighbours 3 I at 3.11 Å
Ga ×2 at 0.3333 0.6667 0.9704; neighbours 3 Ga at 2.49 Å
I ×2 at 0.6667 0.3333 0.6484; neighbours 3 Y at 3.11 Å
Volume 84.6 Å³ per formula unit, formation energy -349 kJ/mol
Same arrangement of atoms: GdGaI

InGa3
Space group Pm-3m (No. 221), 4 atoms in the conventional cell
Cell: a = 4.308 Å
In ×1 at 0.5000 0.5000 0.5000; neighbours 12 Ga at 3.05 Å
Ga ×3 at 0.5000 0.0000 0.0000; neighbours 4 In at 3.05 Å, 8 Ga at 3.05 Å
Volume 80.0 Å³ per formula unit, formation energy 21 kJ/mol
Same arrangement of atoms: CoHg3, Eu3Cr, AgAu3, Hg3Bi